Lowest-energy products of mixtures of solids, 0 K (computed, machine-learned potential)

5 FeS + Sb2S3 = 3 FeS2 + 2 FeSbS   -36 ± 8 kcal/mol
InBr3 + W: no products of lower energy found
Ac2O3 + Pu: no products of lower energy found
Tm2S3 + Np2S5: no products of lower energy found
BCl3 + DyCl3: no products of lower energy found
ScCl3 + PrCl3: no products of lower energy found
CeBr3 + HgBr2: no products of lower energy found
2 InI3 + 3 Cd = 2 In + 3 CdI2   -40 ± 5 kcal/mol
3 CoS + 2 Sm = 3 Co + Sm2S3   -216 ± 6 kcal/mol
TcF4 + ZrF4: no products of lower energy found